Crystal structures (computed, from a machine-learned potential, ±1.5 kcal/mol per atom)

ReB4
Space group P1 (No. 1), 20 atoms in the conventional cell
Cell: a = 5.441 Å, b = 5.489 Å, c = 6.568 Å, α = 100.59 °, β = 90.95 °, γ = 118.01 °
Re ×1 at 0.3536 0.7092 0.7238; neighbours 13 B at 2.14–2.89 Å, 3 Re at 3.02–3.53 Å
Re ×1 at 0.6081 0.2181 0.3406; neighbours 11 B at 2.14–2.44 Å, 2 Re at 2.87–3.08 Å
Re ×1 at 0.9825 0.9781 0.7138; neighbours 12 B at 2.13–2.65 Å, 4 Re at 2.84–3.53 Å
Re ×1 at 0.0347 0.1157 0.1561; neighbours 10 B at 2.11–2.56 Å, 3 Re at 2.84–3.08 Å
B ×1 at 0.3308 0.9905 0.5468; neighbours 3 B at 1.79–1.85 Å, 3 Re at 2.14–2.19 Å
B ×1 at 0.6137 0.6213 0.4872; neighbours 4 B at 1.73–1.87 Å, 3 Re at 2.23–2.28 Å
B ×1 at 0.9827 0.2917 0.5340; neighbours 4 B at 1.72–1.89 Å, 4 Re at 2.21–2.56 Å
B ×1 at 0.7863 0.9143 0.3792; neighbours 3 B at 1.73–1.89 Å, 3 Re at 2.11–2.33 Å
B ×1 at 0.9425 0.5973 0.5283; neighbours 2 B at 1.80–1.87 Å, 3 Re at 2.13–2.31 Å
B ×1 at 0.2946 0.2869 0.5055; neighbours 3 B at 1.72–1.87 Å, 4 Re at 2.18–2.45 Å
B ×1 at 0.6725 0.0851 0.9868; neighbours 3 B at 1.71–1.83 Å, 4 Re at 2.17–2.65 Å
B ×1 at 0.3698 0.3879 0.9492; neighbours 4 B at 1.74–1.87 Å, 3 Re at 2.38–2.53 Å
B ×1 at 0.0277 0.7085 0.9885; neighbours 5 B at 1.76–1.99 Å, 3 Re at 2.29–2.61 Å
B ×1 at 0.3437 0.0511 0.9956; neighbours 3 B at 1.71–1.87 Å, 4 Re at 2.13–2.51 Å
B ×1 at 0.9033 0.4321 0.1247; neighbours 4 B at 1.68–1.76 Å, 2 Re at 2.21 Å
B ×1 at 0.6984 0.7197 0.9521; neighbours 3 B at 1.75–1.86 Å, 3 Re at 2.23–2.39 Å
B ×1 at 0.2519 0.5731 0.1294; neighbours 4 B at 1.67–1.99 Å, 2 Re at 2.26–2.89 Å
B ×1 at 0.6940 0.3940 0.9032; neighbours 6 B at 1.70–1.83 Å
B ×1 at 0.6865 0.1603 0.6911; neighbours 3 B at 1.70–1.85 Å, 3 Re at 2.27–2.44 Å
B ×1 at 0.4228 0.7654 0.3641; neighbours 4 B at 1.67–1.83 Å, 2 Re at 2.24–2.45 Å
Volume 42.3 Å³ per formula unit, formation energy 30 kcal/mol

V5As3
Space group Pnma (No. 62), 32 atoms in the conventional cell
Cell: a = 9.335 Å, b = 7.588 Å, c = 6.416 Å
V ×4 at 0.7192 0.2500 0.1590; neighbours 5 As at 2.47–2.68 Å, 12 V at 2.58–3.81 Å
V ×4 at 0.7544 0.2500 0.6941; neighbours 6 As at 2.52–2.66 Å, 12 V at 2.69–3.81 Å
V ×4 at 0.9901 0.2500 0.9743; neighbours 5 As at 2.52–2.55 Å, 10 V at 2.61–3.81 Å
V ×8 at 0.9261 0.4435 0.2978; neighbours 5 As at 2.49–2.73 Å, 10 V at 2.58–3.78 Å
As ×4 at 0.5136 0.2500 0.9163; neighbours 8 V at 2.47–2.66 Å
As ×8 at 0.6716 0.0131 0.4290; neighbours 9 V at 2.52–2.73 Å
Volume 113.6 Å³ per formula unit, formation energy -97 kcal/mol

Pb2FeReO6
Space group C2/m (No. 12), 20 atoms in the conventional cell
Cell: a = 9.606 Å, b = 5.590 Å, c = 5.643 Å, β = 125.87 °
Fe ×2 at 0.0000 0.5000 0.0000; neighbours 6 O at 2.01–2.05 Å
Re ×2 at 0.5000 0.5000 0.5000; neighbours 6 O at 1.93–1.96 Å
Pb ×4 at 0.2498 0.5000 0.7390; neighbours 12 O at 2.57–3.08 Å
O ×8 at 0.9664 0.7548 0.7096; neighbours 1 Re at 1.96 Å, 1 Fe at 2.05 Å, 4 Pb at 2.57–3.01 Å
O ×4 at 0.2445 0.0000 0.8006; neighbours 1 Re at 1.93 Å, 1 Fe at 2.01 Å, 4 Pb at 2.57–3.08 Å
Volume 122.8 Å³ per formula unit, formation energy -324 kcal/mol

U2RhC2
Space group I4/mmm (No. 139), 10 atoms in the conventional cell
Cell: a = 3.452 Å, c = 12.506 Å
U ×4 at 0.5000 0.5000 0.1465; neighbours 5 C at 2.30–2.46 Å, 4 Rh at 3.05 Å, 13 U at 3.45–4.88 Å
Rh ×2 at 0.5000 0.5000 0.5000; neighbours 2 C at 2.12 Å, 8 U at 3.05 Å, 4 Rh at 3.45 Å
C ×4 at 0.5000 0.5000 0.3302; neighbours 1 Rh at 2.12 Å, 5 U at 2.30–2.46 Å
Volume 74.5 Å³ per formula unit, formation energy -58 kcal/mol
Same arrangement of atoms: U2RuC2, U2OsC2